# Relaxed crystal structures (calculated, ±0.05 eV/atom)

TiAl3Ge
Space group P4mm (No. 99), 10 atoms in the conventional cell
Cell: a = 3.961 Å, c = 10.625 Å
Ti ×2 at 0.0000 0.5000 0.1950; neighbours 2 Ge at 2.71 Å, 8 Ti at 2.80–3.96 Å, 6 Al at 2.82 Å
Al ×1 at 0.0000 0.0000 0.6053; neighbours 5 Ge at 2.51–2.81 Å, 4 Al at 2.93 Å
Al ×1 at 0.5000 0.5000 0.3837; neighbours 5 Ge at 2.56–2.81 Å, 4 Ti at 2.82 Å
Al ×1 at 0.0000 0.0000 0.0046; neighbours 8 Al at 2.80–2.87 Å, 4 Ti at 2.83 Å
Al ×1 at 0.5000 0.5000 0.0050; neighbours 8 Al at 2.80–2.88 Å, 4 Ti at 2.83 Å
Al ×2 at 0.5000 0.0000 0.8088; neighbours 2 Ge at 2.78 Å, 10 Al at 2.80–2.93 Å
Ge ×1 at 0.0000 0.0000 0.3688; neighbours 5 Al at 2.51–2.81 Å, 4 Ti at 2.71 Å
Ge ×1 at 0.5000 0.5000 0.6249; neighbours 9 Al at 2.56–2.81 Å
Volume 83.3 Å³ per formula unit, formation energy -0.151 eV/atom

Ti2AlGe3
Space group Amm2 (No. 38), 12 atoms in the conventional cell
Cell: a = 3.678 Å, b = 3.682 Å, c = 13.966 Å
Ti ×2 at 0.5000 0.5000 0.5984; neighbours 8 Ge at 2.64–2.95 Å, 2 Al at 2.79 Å, 6 Ti at 3.31–3.68 Å
Ti ×2 at 0.0000 0.0000 0.9009; neighbours 8 Ge at 2.64–2.96 Å, 2 Al at 2.81 Å, 6 Ti at 3.31–3.68 Å
Al ×2 at 0.0000 0.5000 0.7489; neighbours 4 Ge at 2.60 Å, 4 Ti at 2.79–2.81 Å
Ge ×2 at 0.5000 0.0000 0.7511; neighbours 4 Al at 2.60 Å, 4 Ti at 2.79–2.82 Å
Ge ×2 at 0.5000 0.5000 0.9335; neighbours 2 Ge at 2.62 Å, 6 Ti at 2.64–2.95 Å
Ge ×2 at 0.0000 0.0000 0.5669; neighbours 2 Ge at 2.62 Å, 6 Ti at 2.64–2.96 Å
Volume 94.6 Å³ per formula unit, formation energy -0.486 eV/atom

TmAlGe
Space group Cmcm (No. 63), 12 atoms in the conventional cell
Cell: a = 3.984 Å, b = 10.258 Å, c = 5.678 Å
Tm ×4 at 0.0000 0.3113 0.2500; neighbours 5 Ge at 2.87–3.06 Å, 6 Al at 3.12–3.49 Å, 6 Tm at 3.69–3.98 Å
Al ×4 at 0.5000 0.5000 0.5000; neighbours 4 Ge at 2.69 Å, 2 Al at 2.84 Å, 6 Tm at 3.12–3.49 Å
Ge ×4 at 0.5000 0.1093 0.2500; neighbours 4 Al at 2.69 Å, 5 Tm at 2.87–3.06 Å
Volume 58.0 Å³ per formula unit, formation energy -0.709 eV/atom

V12AlGe3
Space group Pmmm (No. 47), 16 atoms in the conventional cell
Cell: a = 4.775 Å, b = 4.776 Å, c = 9.548 Å
Al ×1 at 0.0000 0.5000 0.5000; neighbours 12 V at 2.67 Å
V ×2 at 0.5000 0.5000 0.6254; neighbours 10 V at 2.38–2.93 Å, 2 Ge at 2.67 Å, 2 Al at 2.67 Å
V ×2 at 0.5000 0.5000 0.1248; neighbours 10 V at 2.38–2.92 Å, 4 Ge at 2.67 Å
V ×4 at 0.0000 0.7504 0.2486; neighbours 10 V at 2.38–2.93 Å, 3 Ge at 2.66 Å, 1 Al at 2.68 Å
V ×2 at 0.7499 0.0000 0.5000; neighbours 10 V at 2.39–2.93 Å, 2 Al at 2.67 Å, 2 Ge at 2.67 Å
V ×2 at 0.7500 0.0000 0.0000; neighbours 10 V at 2.39–2.92 Å, 4 Ge at 2.66 Å
Ge ×1 at 0.0000 0.5000 0.0000; neighbours 12 V at 2.66 Å
Ge ×2 at 0.5000 0.0000 0.2494; neighbours 12 V at 2.66 Å
Volume 217.7 Å³ per formula unit, formation energy -0.313 eV/atom

V6AlGe
Space group Pm-3 (No. 200), 8 atoms in the conventional cell
Cell: a = 4.790 Å
Al ×1 at 0.0000 0.0000 0.0000; neighbours 12 V at 2.68 Å
V ×6 at 0.5000 0.0000 0.2507; neighbours 10 V at 2.39–2.93 Å, 2 Ge at 2.68 Å, 2 Al at 2.68 Å
Ge ×1 at 0.5000 0.5000 0.5000; neighbours 12 V at 2.68 Å
Volume 109.9 Å³ per formula unit, formation energy -0.257 eV/atom

WAl6Ge
Space group Pm-3 (No. 200), 8 atoms in the conventional cell
Cell: a = 5.005 Å
Al ×6 at 0.7444 0.5000 0.0000; neighbours 2 Al at 2.45–2.56 Å, 2 W at 2.79 Å, 2 Ge at 2.81 Å
Ge ×1 at 0.0000 0.0000 0.0000; neighbours 12 Al at 2.81 Å
W ×1 at 0.5000 0.5000 0.5000; neighbours 12 Al at 2.79 Å
Volume 125.4 Å³ per formula unit, formation energy -0.098 eV/atom

* * *

### W2Al3Ge
Space group P1 (No. 1), 18 atoms in the conventional cell
Cell: a = 4.828 Å, b = 4.832 Å, c = 13.352 Å, α = 89.37 °, β = 89.01 °, γ = 60.05 °
Al ×1 at 0.8816 0.8498 0.2494; neighbours 6 Al at 2.62–2.89 Å, 5 W at 2.66–2.79 Å
Al ×1 at 0.2997 0.8506 0.5836; neighbours 5 Al at 2.60–2.81 Å, 5 W at 2.64–2.80 Å
Al ×1 at 0.2762 0.8521 0.0841; neighbours 6 Al at 2.61–2.89 Å, 5 W at 2.66–2.80 Å
Al ×1 at 0.1588 0.6508 0.9184; neighbours 1 Al at 2.61 Å, 5 W at 2.63–2.85 Å, 4 Ge at 2.66–2.82 Å
Al ×1 at 0.2019 0.6353 0.4159; neighbours 2 Al at 2.62 Å, 5 W at 2.65–2.85 Å, 3 Ge at 2.76–2.81 Å
Al ×1 at 0.1663 0.1767 0.7485; neighbours 1 Al at 2.60 Å, 5 W at 2.62–2.84 Å, 4 Ge at 2.66–2.82 Å
Al ×1 at 0.2194 0.1775 0.2502; neighbours 5 W at 2.64–2.80 Å, 1 Ge at 2.65 Å, 5 Al at 2.66–2.90 Å
Al ×1 at 0.6357 0.1876 0.5838; neighbours 2 Ge at 2.62–2.65 Å, 5 W at 2.64–2.80 Å, 3 Al at 2.78–2.81 Å
Al ×1 at 0.6104 0.1774 0.0833; neighbours 1 Ge at 2.63 Å, 5 W at 2.66–2.81 Å, 5 Al at 2.66–2.90 Å
Ge ×1 at 0.8329 0.3079 0.9189; neighbours 5 W at 2.61–2.80 Å, 5 Al at 2.63–2.82 Å
Ge ×1 at 0.8692 0.2952 0.4159; neighbours 5 W at 2.63–2.81 Å, 5 Al at 2.65–2.81 Å
Ge ×1 at 0.8407 0.8458 0.7480; neighbours 5 W at 2.62–2.80 Å, 5 Al at 2.62–2.82 Å
W ×1 at 0.5000 0.9709 0.9130; neighbours 4 Ge at 2.62–2.80 Å, 6 Al at 2.62–2.85 Å, 4 W at 3.07–3.51 Å
W ×1 at 0.5409 0.9550 0.4181; neighbours 7 Al at 2.64–2.85 Å, 3 Ge at 2.76–2.81 Å, 4 W at 3.03–3.53 Å
W ×1 at 0.5065 0.5154 0.7534; neighbours 4 Ge at 2.62–2.80 Å, 6 Al at 2.63–2.84 Å, 4 W at 3.07–3.49 Å
W ×1 at 0.5498 0.5163 0.2487; neighbours 1 Ge at 2.63 Å, 9 Al at 2.66–2.80 Å, 4 W at 2.87–3.69 Å
W ×1 at 0.9674 0.5195 0.5820; neighbours 2 Ge at 2.62 Å, 8 Al at 2.65–2.80 Å, 4 W at 3.03–3.50 Å
W ×1 at 0.9425 0.5163 0.0850; neighbours 1 Ge at 2.61 Å, 9 Al at 2.65–2.81 Å, 4 W at 2.87–3.69 Å
Volume 90.0 Å³ per formula unit, formation energy -0.102 eV/atom

### Y4AlGe8
Space group Pmm2 (No. 25), 13 atoms in the conventional cell
Cell: a = 3.953 Å, b = 4.128 Å, c = 16.277 Å
Y ×1 at 0.0000 0.5000 0.0912; neighbours 10 Ge at 2.98–3.24 Å, 1 Al at 3.79 Å, 6 Y at 3.83–4.13 Å
Y ×1 at 0.0000 0.0000 0.6087; neighbours 10 Ge at 2.91–3.06 Å, 6 Y at 3.95–4.13 Å
Y ×1 at 0.5000 0.0000 0.3988; neighbours 10 Ge at 3.09–3.53 Å, 4 Al at 3.10 Å, 6 Y at 3.95–4.13 Å
Y ×1 at 0.5000 0.5000 0.8899; neighbours 10 Ge at 2.96–3.19 Å, 6 Y at 3.83–4.13 Å
Al ×1 at 0.0000 0.5000 0.3242; neighbours 5 Ge at 2.39–2.54 Å, 5 Y at 3.10–3.79 Å
Ge ×1 at 0.0000 0.5000 0.4713; neighbours 1 Al at 2.39 Å, 2 Ge at 2.59 Å, 6 Y at 3.04–3.09 Å
Ge ×1 at 0.0000 0.0000 0.9377; neighbours 2 Ge at 2.58 Å, 6 Y at 2.96–3.24 Å
Ge ×1 at 0.5000 0.0000 0.0397; neighbours 2 Ge at 2.58 Å, 6 Y at 2.98–3.19 Å
Ge ×1 at 0.5000 0.5000 0.5746; neighbours 2 Ge at 2.59 Å, 6 Y at 2.91–3.53 Å
Ge ×1 at 0.0000 0.0000 0.2328; neighbours 2 Al at 2.54 Å, 4 Ge at 2.86 Å, 4 Y at 3.09–3.35 Å
Ge ×1 at 0.0000 0.5000 0.7466; neighbours 4 Ge at 2.86 Å, 4 Y at 3.05 Å
Ge ×1 at 0.5000 0.5000 0.2308; neighbours 2 Al at 2.49 Å, 4 Ge at 2.86 Å, 4 Y at 3.01–3.43 Å
Ge ×1 at 0.5000 0.0000 0.7523; neighbours 4 Ge at 2.86 Å, 4 Y at 3.05–3.06 Å
Volume 265.6 Å³ per formula unit, formation energy -0.602 eV/atom

### Y2AlGe3
Space group Pnma (No. 62), 24 atoms in the conventional cell
Cell: a = 6.763 Å, b = 4.143 Å, c = 17.642 Å
Y ×4 at 0.6649 0.7500 0.2956; neighbours 9 Ge at 2.95–3.28 Å, 2 Al at 3.32 Å, 7 Y at 3.72–4.14 Å
Y ×4 at 0.1663 0.7500 0.4155; neighbours 7 Ge at 2.93–3.03 Å, 3 Al at 3.27–3.32 Å, 7 Y at 3.72–4.27 Å
Al ×4 at 0.4543 0.7500 0.5643; neighbours 4 Ge at 2.54–2.65 Å, 5 Y at 3.27–3.32 Å
Ge ×4 at 0.0351 0.7500 0.6733; neighbours 2 Ge at 2.56–2.62 Å, 6 Y at 2.93–3.28 Å
Ge ×4 at 0.8503 0.2500 0.1884; neighbours 1 Al at 2.56 Å, 2 Ge at 2.56–2.62 Å, 6 Y at 2.98–3.07 Å
Ge ×4 at 0.7516 0.2500 0.9647; neighbours 3 Al at 2.54–2.65 Å, 4 Y at 2.96–3.04 Å
Volume 123.6 Å³ per formula unit, formation energy -0.725 eV/atom

### AlH12
Space group P1 (No. 1), 26 atoms in the conventional cell
Cell: a = 2.554 Å, b = 9.617 Å, c = 13.295 Å, α = 90.07 °, β = 91.36 °, γ = 90.36 °
Al ×1 at 0.9955 0.9949 0.1414; neighbours 4 Al at 2.55–2.68 Å
Al ×1 at 0.4866 0.7533 0.1104; neighbours 4 Al at 2.55–2.68 Å
H ×1 at 0.9577 0.5815 0.3940; neighbours 1 H at 0.74 Å
H ×1 at 0.9066 0.3390 0.7070; neighbours 1 H at 0.74 Å
H ×1 at 0.0593 0.3672 0.7506; neighbours 1 H at 0.74 Å
H ×1 at 0.4369 0.4123 0.2497; neighbours 1 H at 0.74 Å
H ×1 at 0.9971 0.0748 0.6419; neighbours 1 H at 0.74 Å
H ×1 at 0.4521 0.1056 0.8849; neighbours 1 H at 0.74 Å
H ×1 at 0.0627 0.6432 0.3676; neighbours 1 H at 0.74 Å
H ×1 at 0.4662 0.7180 0.6405; neighbours 1 H at 0.74 Å
H ×1 at 0.9635 0.3923 0.0331; neighbours 1 H at 0.74 Å
H ×1 at 0.4603 0.4244 0.5390; neighbours 1 H at 0.74 Å
H ×1 at 0.3167 0.6911 0.5961; neighbours 1 H at 0.74 Å
H ×1 at 0.0722 0.3347 0.0030; neighbours 1 H at 0.74 Å
H ×1 at 0.5895 0.3717 0.5077; neighbours 1 H at 0.74 Å
H ×1 at 0.5395 0.3536 0.2198; neighbours 1 H at 0.74 Å
H ×1 at 0.1364 0.0300 0.6061; neighbours 1 H at 0.74 Å
H ×1 at 0.5631 0.1657 0.8576; neighbours 1 H at 0.74 Å
H ×1 at 0.0463 0.8387 0.8367; neighbours 1 H at 0.74 Å
H ×1 at 0.9578 0.1542 0.4104; neighbours 1 H at 0.74 Å
H ×1 at 0.9240 0.8763 0.7936; neighbours 1 H at 0.74 Å
H ×1 at 0.0798 0.1986 0.3717; neighbours 1 H at 0.74 Å
H ×1 at 0.4184 0.5576 0.8842; neighbours 1 H at 0.74 Å
H ×1 at 0.5921 0.8793 0.4558; neighbours 1 H at 0.74 Å
H ×1 at 0.5462 0.5861 0.8391; neighbours 1 H at 0.74 Å
H ×1 at 0.4737 0.9059 0.4082; neighbours 1 H at 0.74 Å
Volume 163.3 Å³ per formula unit, formation energy 0.096 eV/atom

### Al3H
Space group Fm-3m (No. 225), 16 atoms in the conventional cell
Cell: a = 6.137 Å
Al ×8 at 0.7500 0.2500 0.2500; neighbours 4 Al at 2.66 Å
Al ×4 at 0.0000 0.5000 0.0000; neighbours 8 Al at 2.66 Å
H ×4 at 0.5000 0.0000 0.5000
Volume 57.8 Å³ per formula unit, formation energy 0.457 eV/atom
Same arrangement of atoms: Ge3H

### AlH3
Space group R-3c (No. 167), 24 atoms in the conventional cell
Cell: a = 4.361 Å, c = 11.701 Å
Al ×6 at 0.3333 0.6667 0.1667; neighbours 6 H at 1.70 Å
H ×18 at 0.3031 0.9698 0.0833; neighbours 2 Al at 1.70 Å
Volume 32.1 Å³ per formula unit, formation energy -0.065 eV/atom
Same arrangement of atoms: GaF3, AlF3, PtO3, Cr3O

### AlH3
Space group Cmcm (No. 63), 48 atoms in the conventional cell
Cell: a = 6.406 Å, b = 10.920 Å, c = 6.471 Å
Al ×8 at 0.2500 0.7500 0.0000; neighbours 6 H at 1.69 Å
Al ×4 at 0.5000 0.0000 0.0000; neighbours 6 H at 1.69 Å
H ×16 at 0.3082 0.1019 0.0543; neighbours 2 Al at 1.69 Å
H ×8 at 0.5000 0.7147 0.0607; neighbours 2 Al at 1.69 Å
H ×4 at 0.5000 0.9521 0.2500; neighbours 2 Al at 1.70 Å
H ×8 at 0.2974 0.2888 0.2500; neighbours 2 Al at 1.70 Å
Volume 37.7 Å³ per formula unit, formation energy -0.054 eV/atom

### AlH3
Space group Fd-3m (No. 227), 64 atoms in the conventional cell, origin choice 2
Cell: a = 8.925 Å
Al ×16 at 0.0000 0.7500 0.2500; neighbours 6 H at 1.70 Å
H ×48 at 0.3750 0.8750 0.6800; neighbours 2 Al at 1.70 Å
Volume 44.4 Å³ per formula unit, formation energy -0.046 eV/atom
Same arrangement of atoms: FeF3